Relaxed crystal structures (calculated, ±1.2 kcal/mol per atom)

Mg6GaSn
Space group Amm2 (No. 38), 16 atoms in the conventional cell
Cell: a = 5.182 Å, b = 6.157 Å, c = 10.871 Å
Mg ×4; neighbours 8 Mg at 3.02–3.24 Å, 2 Ga at 3.06 Å, 2 Sn at 3.12 Å
Mg ×2; neighbours 2 Sn at 3.08 Å, 10 Mg at 3.09–3.18 Å
Mg ×4; neighbours 2 Ga at 3.01–3.24 Å, 8 Mg at 3.07–3.24 Å, 2 Sn at 3.10 Å
Mg ×2; neighbours 2 Ga at 3.08 Å, 10 Mg at 3.09–3.18 Å
Ga ×2; neighbours 10 Mg at 3.01–3.24 Å
Sn ×2; neighbours 10 Mg at 3.08–3.13 Å
Volume 173.4 Å³ per formula unit, formation energy -12 kcal/mol

SrMg6Ga
Space group Amm2 (No. 38), 16 atoms in the conventional cell
Cell: a = 4.881 Å, b = 6.129 Å, c = 13.601 Å
Sr ×2; neighbours 2 Ga at 3.28 Å, 14 Mg at 3.34–4.12 Å
Mg ×4; neighbours 1 Ga at 2.93 Å, 8 Mg at 2.95–3.44 Å, 2 Sr at 3.56–3.91 Å
Mg ×4; neighbours 2 Ga at 2.93 Å, 6 Mg at 3.06–3.36 Å, 2 Sr at 3.36 Å
Mg ×2; neighbours 8 Mg at 3.05–3.23 Å, 2 Sr at 3.34 Å
Mg ×2; neighbours 8 Mg at 3.23–3.44 Å, 4 Sr at 4.12 Å
Ga ×2; neighbours 6 Mg at 2.93 Å, 2 Sr at 3.28 Å
Volume 203.4 Å³ per formula unit, formation energy -2 kcal/mol

SrMg6Ga
Space group Pm (No. 6), 8 atoms in the conventional cell
Cell: a = 6.285 Å, b = 4.772 Å, c = 6.952 Å, β = 105.50 °
Sr ×1; neighbours 11 Mg at 3.26–3.72 Å, 2 Ga at 3.27 Å, 2 Sr at 4.77 Å
Mg ×1; neighbours 2 Ga at 2.85 Å, 7 Mg at 3.08–3.32 Å, 1 Sr at 3.42 Å
Mg ×1; neighbours 7 Mg at 3.01–3.46 Å, 2 Ga at 3.18 Å, 2 Sr at 3.37–3.58 Å
Mg ×1; neighbours 8 Mg at 2.92–3.34 Å, 2 Sr at 3.26–3.40 Å
Mg ×1; neighbours 9 Mg at 3.08–3.46 Å, 1 Ga at 3.20 Å, 2 Sr at 3.62 Å
Mg ×1; neighbours 1 Ga at 2.89 Å, 7 Mg at 2.92–3.43 Å, 2 Sr at 3.48 Å
Mg ×1; neighbours 1 Ga at 3.04 Å, 6 Mg at 3.15–3.43 Å, 2 Sr at 3.72 Å
Ga ×1; neighbours 7 Mg at 2.85–3.20 Å, 2 Sr at 3.27 Å
Volume 200.9 Å³ per formula unit, formation energy -4 kcal/mol

MgTbGa
Space group P-62m (No. 189), 9 atoms in the conventional cell
Cell: a = 7.269 Å, c = 4.403 Å
Tb ×3; neighbours 5 Ga at 3.09 Å, 6 Mg at 3.26–3.47 Å, 6 Tb at 3.75–4.40 Å
Mg ×3; neighbours 4 Ga at 2.80–2.83 Å, 2 Mg at 3.07 Å, 6 Tb at 3.26–3.47 Å
Ga ×2; neighbours 3 Mg at 2.80 Å, 6 Tb at 3.09 Å
Ga ×1; neighbours 6 Mg at 2.83 Å, 3 Tb at 3.09 Å
Volume 67.2 Å³ per formula unit, formation energy -38 kcal/mol
Same arrangement of atoms: DyMnGa, LiHoGe, MgHoIn, MgHoTl

Mg6TiGa
Space group Amm2 (No. 38), 16 atoms in the conventional cell
Cell: a = 4.839 Å, b = 6.236 Å, c = 10.858 Å
Mg ×4; neighbours 8 Mg at 3.01–3.15 Å, 2 Ti at 3.05–3.21 Å, 2 Ga at 3.08 Å
Mg ×2; neighbours 10 Mg at 3.00–3.15 Å, 2 Ti at 3.12 Å
Mg ×4; neighbours 1 Ga at 2.95 Å, 8 Mg at 3.01–3.19 Å, 2 Ti at 3.03 Å
Mg ×2; neighbours 10 Mg at 3.00–3.15 Å, 2 Ga at 3.12 Å
Ti ×2; neighbours 2 Ga at 2.86 Å, 10 Mg at 3.03–3.21 Å
Ga ×2; neighbours 2 Ti at 2.86 Å, 8 Mg at 2.95–3.12 Å
Volume 163.8 Å³ per formula unit, formation energy 5 kcal/mol

Mg6TiGa
Space group Amm2 (No. 38), 16 atoms in the conventional cell
Cell: a = 4.940 Å, b = 5.984 Å, c = 10.996 Å
Mg ×4; neighbours 8 Mg at 2.99–3.08 Å, 2 Ga at 3.09–3.17 Å, 2 Ti at 3.11–3.15 Å
Mg ×4; neighbours 8 Mg at 2.92–3.18 Å, 2 Ti at 3.04 Å, 2 Ga at 3.06 Å
Mg ×2; neighbours 10 Mg at 2.99–3.18 Å, 2 Ti at 3.00 Å
Mg ×2; neighbours 10 Mg at 2.99–3.18 Å, 2 Ga at 3.01 Å
Ti ×2; neighbours 2 Ga at 2.99 Å, 10 Mg at 3.00–3.15 Å
Ga ×2; neighbours 2 Ti at 2.99 Å, 10 Mg at 3.01–3.17 Å
Volume 162.5 Å³ per formula unit, formation energy 5 kcal/mol

Mg6VGa
Space group Amm2 (No. 38), 16 atoms in the conventional cell
Cell: a = 4.953 Å, b = 6.013 Å, c = 10.787 Å
Mg ×4; neighbours 8 Mg at 2.99–3.06 Å, 2 Ga at 3.07–3.11 Å, 2 V at 3.07–3.10 Å
Mg ×4; neighbours 8 Mg at 2.94–3.17 Å, 2 V at 3.02 Å, 2 Ga at 3.05 Å
Mg ×2; neighbours 2 V at 3.00 Å, 10 Mg at 3.00–3.17 Å
Mg ×2; neighbours 10 Mg at 3.01–3.13 Å, 2 Ga at 3.02 Å
V ×2; neighbours 10 Mg at 3.00–3.10 Å, 2 Ga at 3.01 Å
Ga ×2; neighbours 2 V at 3.01 Å, 10 Mg at 3.02–3.11 Å
Volume 160.6 Å³ per formula unit, formation energy 20 kcal/mol

Mg6VGa
Space group Amm2 (No. 38), 16 atoms in the conventional cell
Cell: a = 4.874 Å, b = 6.175 Å, c = 10.695 Å
Mg ×4; neighbours 2 V at 3.02–3.16 Å, 8 Mg at 3.04–3.14 Å, 2 Ga at 3.06 Å
Mg ×2; neighbours 10 Mg at 3.01–3.10 Å, 2 V at 3.09 Å
Mg ×4; neighbours 2 Ga at 2.91–3.27 Å, 8 Mg at 2.99–3.18 Å, 2 V at 3.01 Å
Mg ×2; neighbours 10 Mg at 3.01–3.10 Å, 2 Ga at 3.09 Å
V ×2; neighbours 2 Ga at 2.90 Å, 10 Mg at 3.01–3.16 Å
Ga ×2; neighbours 2 V at 2.90 Å, 10 Mg at 2.91–3.27 Å
Volume 161.0 Å³ per formula unit, formation energy 19 kcal/mol